## Crystal structures of NaZnAs (calculated, ±0.5 kcal/mol)

1) F-43m, 61.0 Å³ per formula unit, relative energy 10.3 kcal/mol
   Na: 4 As at 2.71 Å, 6 Zn at 3.12 Å
   Zn: 4 As at 2.71 Å, 6 Na at 3.12 Å
   As: 4 Zn at 2.71 Å, 4 Na at 2.71 Å

2) P4/nmm, 60.4 Å³ per formula unit, relative energy 0.0 kcal/mol
   Na: 5 As at 3.01–3.08 Å, 4 Zn at 3.23 Å, 8 Na at 3.58–4.15 Å
   Zn: 4 As at 2.58 Å, 4 Zn at 2.93 Å, 4 Na at 3.23 Å
   As: 4 Zn at 2.58 Å, 5 Na at 3.01–3.08 Å

* * *

## Crystal structures of Zn2As2O7 (±7 kJ/mol)

A) C2/m, 129.1 Å³ per formula unit, energy above the lowest 7.2 kJ/mol
   Zn: 6 O at 2.02–2.26 Å
   As: 4 O at 1.67–1.70 Å
   O: 1 to 2 As at 1.67–1.70 Å, 0 to 2 Zn at 2.02–2.26 Å

B) Pbcm, 147.2 Å³ per formula unit, energy above the lowest 11.6 kJ/mol
   Zn: 5 O at 1.91–2.15 Å
   As: 4 O at 1.64–1.77 Å
   O: 1 to 2 As at 1.64–1.77 Å, 0 to 2 Zn at 1.91–2.15 Å

C) C2/c, 132.7 Å³ per formula unit, energy above the lowest 0.0 kJ/mol
   Zn: 5 to 6 O at 1.94–2.18 Å
   As: 4 O at 1.64–1.74 Å
   O: 1 to 2 As at 1.64–1.74 Å, 0 to 2 Zn at 1.94–2.18 Å

* * *

## Crystal structures of BaZn2As2 (±0.8 kcal/mol)

1) Pnma, 114.3 Å³ per formula unit, energy above the lowest 0.0 kcal/mol; a = 9.960 Å, b = 4.227 Å, c = 10.858 Å
   Ba (0.747, 0.250, 0.325): 7 As at 3.27–3.55 Å, 9 Zn at 3.34–3.74 Å, 4 Ba at 4.23–5.24 Å
   Zn (0.403, 0.750, 0.951): 4 As at 2.51–2.58 Å, 4 Ba at 3.34–3.74 Å
   Zn (0.950, 0.750, 0.116): 4 As at 2.49–2.61 Å, 5 Ba at 3.69–3.72 Å
   As (0.652, 0.750, 0.538): 4 Zn at 2.49–2.61 Å, 3 Ba at 3.27 Å
   As (0.522, 0.750, 0.162): 4 Zn at 2.52–2.58 Å, 4 Ba at 3.46–3.55 Å

2) I4/mmm, 113.4 Å³ per formula unit, energy above the lowest 2.5 kcal/mol; a = 4.100 Å, c = 13.484 Å
   Ba (0.500, 0.500, 0.500): 8 As at 3.43 Å, 8 Zn at 3.95 Å, 4 Ba at 4.10 Å
   Zn (0.500, 0.000, 0.750): 4 As at 2.56 Å, 4 Zn at 2.90 Å, 4 Ba at 3.95 Å
   As (0.000, 0.000, 0.636): 4 Zn at 2.56 Å, 4 Ba at 3.43 Å

* * *

## Crystal structures of Zn3As2O8 (±2 kcal/mol)

A) P2_1/c, 170.5 Å³ per formula unit, energy above the lowest 2.0 kcal/mol; a = 5.265 Å, b = 8.460 Å, c = 8.828 Å, β = 119.9 °
   Zn: 5 to 6 O at 1.95–2.35 Å
   As: 4 O at 1.67–1.70 Å
   O: 1 As at 1.67–1.70 Å, 2 Zn at 1.95–2.35 Å
B) P2_1/c, 158.3 Å³ per formula unit, energy above the lowest 0.0 kcal/mol; a = 6.598 Å, b = 8.809 Å, c = 10.918 Å, β = 93.6 °
   Zn: 5 O at 1.95–2.21 Å
   As: 4 O at 1.66–1.70 Å
   O: 1 As at 1.66–1.70 Å, 1 to 2 Zn at 1.95–2.21 Å

* * *

## Relaxed crystal structures (±0.05 eV/atom)

Sr2Zn2As3
Space group C2/m (No. 12), 28 atoms in the conventional cell
Cell: a = 16.151 Å, b = 4.263 Å, c = 11.925 Å, β = 126.29 °
Sr ×4 at 0.7666 0.5000 0.6638; neighbours 6 As at 3.07–3.13 Å, 5 Zn at 3.51–3.68 Å, 6 Sr at 3.76–4.44 Å
Sr ×4 at 0.3928 0.0000 0.0486; neighbours 7 As at 3.16–3.31 Å, 3 Zn at 3.36–3.41 Å, 7 Sr at 3.76–4.57 Å
Zn ×4 at 0.5384 0.5000 0.3135; neighbours 4 As at 2.53–2.65 Å, 5 Sr at 3.36–3.68 Å
Zn ×4 at 0.4112 0.0000 0.3489; neighbours 4 As at 2.53–2.67 Å, 1 Zn at 3.00 Å, 3 Sr at 3.41–3.51 Å
As ×4 at 0.0760 0.0000 0.1251; neighbours 1 As at 2.50 Å, 1 Zn at 2.65 Å, 6 Sr at 3.13–3.31 Å
As ×4 at 0.6520 0.5000 0.7976; neighbours 3 Zn at 2.53–2.55 Å, 4 Sr at 3.08–3.21 Å
As ×4 at 0.3892 0.0000 0.5420; neighbours 4 Zn at 2.53–2.67 Å, 3 Sr at 3.07–3.10 Å
Volume 165.5 Å³ per formula unit, formation energy -0.940 eV/atom

ZnW4O6
Space group Cmc2_1 (No. 36), 44 atoms in the conventional cell
Cell: a = 2.811 Å, b = 11.189 Å, c = 14.687 Å
Zn ×4 at 0.0000 0.1072 0.7483; neighbours 4 O at 1.97–2.21 Å
W ×4 at 0.0000 0.3277 0.0458; neighbours 5 O at 2.07–2.17 Å, 5 W at 2.62–2.81 Å
W ×4 at 0.5000 0.3999 0.6170; neighbours 6 O at 1.93–2.27 Å, 3 W at 2.75–2.81 Å
W ×4 at 0.5000 0.1748 0.9500; neighbours 3 O at 2.15 Å, 5 W at 2.59–2.81 Å
W ×4 at 0.0000 0.1158 0.3753; neighbours 6 O at 1.88–2.29 Å, 3 W at 2.59–2.81 Å
O ×4 at 0.0000 0.0455 0.5098; neighbours 4 W at 2.07–2.27 Å
O ×4 at 0.5000 0.0202 0.8629; neighbours 3 W at 2.08–2.15 Å
O ×4 at 0.0000 0.4593 0.1545; neighbours 2 Zn at 2.10 Å, 3 W at 2.17 Å
O ×4 at 0.0000 0.2268 0.8466; neighbours 1 Zn at 1.97 Å, 4 W at 2.15–2.29 Å
O ×4 at 0.5000 0.2531 0.1423; neighbours 4 W at 2.16–2.25 Å, 1 Zn at 2.21 Å
O ×4 at 0.5000 0.3824 0.7475; neighbours 2 W at 1.88–1.93 Å
Volume 115.5 Å³ per formula unit, formation energy -1.348 eV/atom

LiMg2RuH7
Space group P6_3/mmc (No. 194), 22 atoms in the conventional cell
Cell: a = 4.648 Å, c = 10.567 Å
Li ×2 at 0.0000 0.0000 0.7500; neighbours 6 H at 2.12 Å
Mg ×4 at 0.6667 0.3333 0.9241; neighbours 10 H at 1.84–2.33 Å
H ×12 at 0.8333 0.6665 0.4048; neighbours 1 Ru at 1.68 Å, 1 Li at 2.12 Å, 3 Mg at 2.25–2.33 Å
H ×2 at 0.6667 0.3333 0.7500; neighbours 2 Mg at 1.84 Å
Ru ×2 at 0.0000 0.0000 0.0000; neighbours 6 H at 1.68 Å
Volume 98.9 Å³ per formula unit, formation energy -0.381 eV/atom
Same arrangement of atoms: LiMg2OsH7

DyCoSn
Space group Pnma (No. 62), 12 atoms in the conventional cell
Cell: a = 7.230 Å, b = 4.513 Å, c = 7.337 Å
Dy ×4 at 0.4814 0.2500 0.2012; neighbours 6 Co at 2.93–3.62 Å, 6 Sn at 3.09–3.26 Å, 6 Dy at 3.69–4.51 Å
Co ×4 at 0.3455 0.7500 0.4385; neighbours 4 Sn at 2.60–2.64 Å, 6 Dy at 2.93–3.62 Å, 2 Co at 3.30 Å
Sn ×4 at 0.7946 0.2500 0.8941; neighbours 4 Co at 2.60–2.64 Å, 6 Dy at 3.09–3.26 Å
Volume 59.9 Å³ per formula unit, formation energy -0.615 eV/atom

* * *

## Relaxed crystal structures (±5 kJ/mol per atom)

Zn3H16As2O16
Space group P1 (No. 1), 37 atoms in the conventional cell
Cell: a = 4.969 Å, b = 7.975 Å, c = 9.413 Å, α = 105.94 °, β = 93.97 °, γ = 96.07 °
Zn ×1 at 0.0473 0.0054 0.0160; neighbours 5 O at 1.97–2.13 Å
Zn ×1 at 0.9386 0.6079 0.4375; neighbours 4 O at 1.92–1.99 Å
Zn ×1 at 0.8141 0.3155 0.6266; neighbours 4 O at 1.88–2.10 Å
As ×1 at 0.6506 0.7123 0.7354; neighbours 4 O at 1.65–1.74 Å
As ×1 at 0.4064 0.3544 0.3054; neighbours 4 O at 1.64–1.79 Å
H ×1 at 0.6087 0.1707 0.0539; neighbours 1 O at 0.98 Å
H ×1 at 0.3649 0.9869 0.7799; neighbours 1 O at 0.97 Å
H ×1 at 0.4460 0.7966 0.9997; neighbours 1 O at 0.98 Å
H ×1 at 0.6580 0.9067 0.1924; neighbours 1 O at 0.97 Å
H ×1 at 0.8530 0.5334 0.1415; neighbours 1 O at 0.97 Å
H ×1 at 0.3191 0.8380 0.5082; neighbours 1 O at 0.99 Å
H ×1 at 0.1966 0.5989 0.7043; neighbours 1 O at 0.98 Å
H ×1 at 0.6814 0.1570 0.3549; neighbours 1 O at 0.99 Å
H ×1 at 0.9167 0.4864 0.9810; neighbours 1 O at 0.98 Å
H ×1 at 0.0787 0.9520 0.5086; neighbours 1 O at 1.02 Å
H ×1 at 0.5261 0.3805 0.8245; neighbours 1 O at 0.96 Å
H ×1 at 0.2164 0.2011 0.5481; neighbours 1 O at 0.96 Å
H ×1 at 0.1986 0.7249 0.0742; neighbours 1 O at 0.99 Å
H ×1 at 0.9380 0.9228 0.2840; neighbours 1 O at 0.97 Å
H ×1 at 0.7426 0.2212 0.9208; neighbours 1 O at 1.00 Å
H ×1 at 0.1255 0.0835 0.7501; neighbours 1 O at 0.98 Å
O ×1 at 0.7675 0.7880 0.9128; neighbours 1 As at 1.65 Å, 1 Zn at 2.06 Å
O ×1 at 0.3343 0.2022 0.1457; neighbours 1 As at 1.64 Å, 1 Zn at 2.05 Å
O ×1 at 0.8620 0.5788 0.6349; neighbours 1 As at 1.72 Å, 2 Zn at 1.99–2.07 Å
O ×1 at 0.1546 0.4143 0.4054; neighbours 1 As at 1.65 Å, 1 Zn at 1.94 Å
O ×1 at 0.3685 0.5659 0.7391; neighbours 1 H at 0.98 Å, 1 As at 1.74 Å
O ×1 at 0.5825 0.2448 0.4189; neighbours 1 H at 0.99 Å, 1 As at 1.79 Å, 1 Zn at 2.10 Å
O ×1 at 0.6216 0.5262 0.2959; neighbours 1 As at 1.67 Å, 1 Zn at 1.92 Å
O ×1 at 0.5713 0.8530 0.6446; neighbours 1 As at 1.65 Å
O ×1 at 0.8281 0.9837 0.2310; neighbours 2 H at 0.97 Å
O ×1 at 0.3120 0.8332 0.0698; neighbours 2 H at 0.98 Å, 1 Zn at 2.13 Å
O ×1 at 0.1971 0.0228 0.8194; neighbours 2 H at 0.97 Å, 1 Zn at 2.08 Å
O ×1 at 0.7691 0.1601 0.9994; neighbours 2 H at 0.98–1.00 Å, 1 Zn at 1.97 Å
O ×1 at 0.6995 0.3373 0.8159; neighbours 1 H at 0.96 Å, 1 Zn at 1.88 Å
O ×1 at 0.0642 0.1485 0.5860; neighbours 1 H at 0.96 Å, 1 Zn at 1.90 Å
O ×1 at 0.9992 0.5488 0.0815; neighbours 2 H at 0.97 Å
O ×1 at 0.1410 0.8362 0.4530; neighbours 2 H at 0.99–1.02 Å, 1 Zn at 1.95 Å
Volume 354.8 Å³ per formula unit, formation energy -4527 kJ/mol

Cs3Nb6SBr17
Space group C2/c (No. 15), 108 atoms in the conventional cell
Cell: a = 16.944 Å, b = 19.049 Å, c = 9.434 Å, β = 90.12 °
Cs ×8 at 0.7818 0.0540 0.8321; neighbours 12 Br at 3.51–4.08 Å
Cs ×4 at 0.5000 0.9491 0.7500; neighbours 12 Br at 3.63–4.20 Å
Nb ×8 at 0.5160 0.3210 0.5172; neighbours 1 S at 2.36 Å, 5 Br at 2.58–2.81 Å
Nb ×8 at 0.5740 0.1878 0.6391; neighbours 1 S at 2.37 Å, 5 Br at 2.57–2.71 Å
Nb ×8 at 0.6301 0.3235 0.7586; neighbours 1 S at 2.37 Å, 5 Br at 2.57–2.69 Å
S ×4 at 0.5000 0.2777 0.7500; neighbours 6 Nb at 2.36 Å
Br ×8 at 0.5618 0.4335 0.8880; neighbours 2 Nb at 2.67–2.69 Å, 2 Cs at 3.74–4.08 Å
Br ×8 at 0.4188 0.7791 0.6248; neighbours 2 Nb at 2.57 Å, 1 Cs at 3.71 Å
Br ×8 at 0.6304 0.2763 0.0238; neighbours 2 Nb at 2.65 Å, 1 Cs at 3.81 Å
Br ×8 at 0.5663 0.1244 0.8928; neighbours 2 Nb at 2.68 Å, 3 Cs at 3.77–3.93 Å
Br ×8 at 0.6329 0.0626 0.5535; neighbours 1 Nb at 2.71 Å, 4 Cs at 3.63–3.96 Å
Br ×4 at 0.5000 0.6157 0.7500; neighbours 2 Nb at 2.81 Å, 2 Cs at 3.96 Å
Br ×8 at 0.7194 0.2226 0.6749; neighbours 2 Nb at 2.57 Å, 1 Cs at 3.69 Å
Br ×8 at 0.2658 0.8873 0.8265; neighbours 1 Nb at 2.68 Å, 3 Cs at 3.51–4.20 Å
Br ×8 at 0.1480 0.8893 0.5194; neighbours 2 Nb at 2.59 Å, 2 Cs at 3.63–3.69 Å
Volume 761.3 Å³ per formula unit, formation energy -3511 kJ/mol

* * *

## Crystal structures of Zn3As2O6 (±7 kJ/mol)

1) P2_1/c, 167.0 Å³ per formula unit, energy above the lowest 3.1 kJ/mol
   Zn: 4 O at 1.94–2.00 Å
   As: 3 O at 1.75–1.77 Å
   O: 1 As at 1.75–1.77 Å, 2 Zn at 1.94–2.00 Å
2) Pbam, 170.4 Å³ per formula unit, energy above the lowest 0.0 kJ/mol
   Zn: 4 O at 1.93–1.98 Å
   As: 3 O at 1.76 Å
   O: 1 As at 1.76 Å, 2 Zn at 1.93–1.98 Å

* * *

## ZnZAs2O7 in P2_1/c (No. 14): Z = Fe, Co, Ni and Cu (±0.7 kcal/mol per atom)

compound	a (Å)	b (Å)	c (Å)	β (°)	volume per formula unit (Å³)	energy of formation (kcal/mol)
ZnFeAs2O7	7.220	8.563	9.499	115.2	132.8	-404
ZnCoAs2O7	7.182	8.514	9.510	114.7	132.1	-394
ZnNiAs2O7	7.146	8.481	9.480	114.2	131.1	-390
ZnCuAs2O7	7.097	8.400	9.523	112.7	130.9	-370